## Crystal structures (computed, from a machine-learned potential, ±0.7 kcal/mol per atom)

### Ca10Si3S3O24F2
Space group P-6 (No. 174), 42 atoms in the conventional cell
Cell: a = 9.377 Å, c = 6.895 Å
Ca ×3 at 0.7526 0.9975 0.0000; neighbours 6 O at 2.31–2.55 Å, 1 F at 2.31 Å
Ca ×3 at 0.2365 0.9884 0.5000; neighbours 6 O at 2.26–2.86 Å, 1 F at 2.27 Å
Ca ×2 at 0.6667 0.3333 0.2250; neighbours 9 O at 2.29–2.80 Å
Ca ×2 at 0.3333 0.6667 0.7724; neighbours 9 O at 2.36–2.81 Å
Si ×3 at 0.6111 0.6376 0.0000; neighbours 4 O at 1.63 Å
S ×3 at 0.4101 0.3774 0.5000; neighbours 4 O at 1.47–1.48 Å
O ×6 at 0.6655 0.7547 0.1925; neighbours 1 Si at 1.63 Å, 3 Ca at 2.26–2.81 Å
O ×6 at 0.3518 0.2699 0.6708; neighbours 1 S at 1.47 Å, 3 Ca at 2.45–2.80 Å
O ×3 at 0.4112 0.5300 0.0000; neighbours 1 Si at 1.63 Å, 3 Ca at 2.31–2.36 Å
O ×3 at 0.5929 0.4655 0.5000; neighbours 1 S at 1.48 Å, 3 Ca at 2.42–2.54 Å
O ×3 at 0.7008 0.5274 0.0000; neighbours 1 Si at 1.63 Å, 3 Ca at 2.29–2.55 Å
O ×3 at 0.3522 0.4967 0.5000; neighbours 1 S at 1.47 Å, 3 Ca at 2.53–2.86 Å
F ×1 at 0.0000 0.0000 0.0000; neighbours 3 Ca at 2.31 Å
F ×1 at 0.0000 0.0000 0.5000; neighbours 3 Ca at 2.27 Å
Volume 525.1 Å³ per formula unit, formation energy -2993 kcal/mol

---

### Ca13Si10O34F10
Space group P1 (No. 1), 67 atoms in the conventional cell
Cell: a = 9.266 Å, b = 9.285 Å, c = 12.293 Å, α = 72.32 °, β = 82.61 °, γ = 60.25 °
Ca: neighbours 4 to 6 O at 2.18–2.94 Å, 0 to 4 F at 2.23–2.76 Å
Si: neighbours 4 O at 1.54–1.67 Å
O: neighbours 0 to 2 Si at 1.54–1.67 Å, 0 to 3 Ca at 2.18–2.94 Å, 0 to 1 O at 1.20 Å
F: neighbours 3 to 6 Ca at 2.23–2.76 Å
Volume 874.5 Å³ per formula unit, formation energy -5012 kcal/mol

---

### Ca4Si2O7F2
Space group P2_1/c (No. 14), 60 atoms in the conventional cell
Cell: a = 7.511 Å, b = 10.505 Å, c = 10.852 Å, β = 109.51 °
Ca ×4 at 0.8365 0.8671 0.4150; neighbours 4 O at 2.27–2.75 Å, 3 F at 2.32–2.37 Å
Ca ×4 at 0.5291 0.9037 0.7988; neighbours 1 F at 2.30 Å, 6 O at 2.31–2.59 Å
Ca ×4 at 0.6696 0.3647 0.0762; neighbours 5 O at 2.32–2.74 Å, 3 F at 2.33–2.37 Å
Ca ×4 at 0.0292 0.9156 0.8151; neighbours 5 O at 2.28–2.40 Å, 1 F at 2.35 Å
Si ×4 at 0.7727 0.1939 0.8672; neighbours 4 O at 1.61–1.66 Å
Si ×4 at 0.3479 0.1916 0.8778; neighbours 4 O at 1.61–1.66 Å
O ×4 at 0.3022 0.0446 0.8374; neighbours 1 Si at 1.61 Å, 3 Ca at 2.40–2.75 Å
O ×4 at 0.7806 0.0470 0.8280; neighbours 1 Si at 1.61 Å, 3 Ca at 2.35–2.74 Å
O ×4 at 0.2295 0.7180 0.2555; neighbours 1 Si at 1.62 Å, 3 Ca at 2.30–2.49 Å
O ×4 at 0.2217 0.2804 0.7599; neighbours 1 Si at 1.61 Å, 3 Ca at 2.28–2.53 Å
O ×4 at 0.4362 0.7711 0.1209; neighbours 2 Si at 1.66 Å, 2 Ca at 2.47–2.59 Å
O ×4 at 0.0890 0.7344 0.4903; neighbours 1 Si at 1.61 Å, 3 Ca at 2.27–2.56 Å
O ×4 at 0.3619 0.2677 0.5242; neighbours 1 Si at 1.61 Å, 3 Ca at 2.31–2.59 Å
F ×4 at 0.0746 0.5003 0.8974; neighbours 4 Ca at 2.32–2.37 Å
F ×4 at 0.4262 0.0050 0.5997; neighbours 4 Ca at 2.30–2.37 Å
Volume 201.8 Å³ per formula unit, formation energy -1250 kcal/mol